Crystal structure (calculated, ±0.7 kcal/mol per atom)

### TlBiP2Se6
Space group P2_1/c (No. 14), 40 atoms in the conventional cell
Cell: a = 12.402 Å, b = 7.481 Å, c = 12.257 Å, β = 113.11 °
Tl ×4; neighbours 8 Se at 3.23–3.80 Å
Bi ×4; neighbours 7 Se at 2.86–3.54 Å
P ×4; neighbours 3 Se at 2.16–2.21 Å, 1 P at 2.24 Å
P ×4; neighbours 3 Se at 2.15–2.22 Å, 1 P at 2.24 Å
Se ×4; neighbours 1 P at 2.20 Å, 1 Bi at 2.86 Å, 2 Tl at 3.30 Å
Se ×4; neighbours 1 P at 2.20 Å, 2 Bi at 3.03–3.10 Å
Se ×4; neighbours 1 P at 2.15 Å, 3 Tl at 3.27–3.37 Å
Se ×4; neighbours 1 P at 2.21 Å, 2 Bi at 2.86–3.54 Å
Se ×4; neighbours 1 P at 2.16 Å, 1 Bi at 3.12 Å, 2 Tl at 3.34–3.80 Å
Se ×4; neighbours 1 P at 2.22 Å, 1 Bi at 2.92 Å, 1 Tl at 3.23 Å
Volume 261.5 Å³ per formula unit, formation energy -58 kcal/mol